## Crystal structure (calculated, machine-learned potential, ±3 kJ/mol per atom)

Li4Cu3V3W2O16
Space group P1 (No. 1), 28 atoms in the conventional cell
Cell: a = 5.806 Å, b = 5.827 Å, c = 9.760 Å, α = 89.84 °, β = 88.17 °, γ = 61.01 °
Li ×1; neighbours 4 O at 1.93–2.07 Å
Li ×1; neighbours 4 O at 1.84–2.00 Å
Li ×1; neighbours 4 O at 1.87–2.06 Å
Li ×1; neighbours 4 O at 1.91–1.96 Å
V ×1; neighbours 6 O at 1.84–2.23 Å
V ×1; neighbours 6 O at 1.92–2.13 Å
V ×1; neighbours 6 O at 1.81–2.17 Å
Cu ×1; neighbours 6 O at 1.89–2.38 Å
Cu ×1; neighbours 6 O at 1.90–2.44 Å
Cu ×1; neighbours 6 O at 1.93–2.28 Å
W ×1; neighbours 6 O at 1.82–2.05 Å
W ×1; neighbours 6 O at 1.81–2.09 Å
O ×1; neighbours 1 W at 1.94 Å, 1 Cu at 1.99 Å, 1 Li at 2.05 Å, 1 V at 2.13 Å
O ×1; neighbours 1 W at 1.85 Å, 1 Li at 1.95 Å, 2 Cu at 2.03–2.29 Å
O ×1; neighbours 1 V at 1.84 Å, 2 Cu at 1.90–1.92 Å, 1 Li at 2.07 Å
O ×1; neighbours 1 V at 1.84 Å, 1 Li at 1.87 Å, 2 Cu at 1.89–1.92 Å
O ×1; neighbours 1 Li at 1.84 Å, 2 V at 1.90–1.95 Å, 1 Cu at 1.93 Å
O ×1; neighbours 1 W at 1.82 Å, 1 Li at 2.06 Å, 1 V at 2.17 Å, 1 Cu at 2.28 Å
O ×1; neighbours 1 V at 1.86 Å, 1 Li at 1.91 Å, 1 W at 2.05 Å, 1 Cu at 2.38 Å
O ×1; neighbours 1 W at 1.93 Å, 1 V at 1.94 Å, 1 Li at 1.94 Å, 1 Cu at 2.44 Å
O ×1; neighbours 1 W at 1.81 Å, 1 Li at 1.93 Å, 2 Cu at 2.05–2.27 Å
O ×1; neighbours 2 V at 1.99–2.10 Å, 1 W at 2.05 Å, 1 Li at 2.06 Å
O ×1; neighbours 1 V at 1.92 Å, 1 Li at 1.99 Å, 1 Cu at 2.02 Å, 1 W at 2.07 Å
O ×1; neighbours 1 V at 1.81 Å, 1 Li at 1.93 Å, 1 W at 2.09 Å, 1 Cu at 2.28 Å
O ×1; neighbours 2 V at 1.85–1.97 Å, 1 Li at 1.96 Å, 1 Cu at 1.99 Å
O ×1; neighbours 1 W at 1.82 Å, 1 Li at 1.99 Å, 1 V at 2.23 Å, 1 Cu at 2.34 Å
O ×1; neighbours 2 V at 2.01–2.07 Å, 1 Li at 2.03 Å, 1 W at 2.03 Å
O ×1; neighbours 1 W at 1.82 Å, 1 Li at 2.00 Å, 1 V at 2.16 Å, 1 Cu at 2.23 Å
Volume 288.6 Å³ per formula unit, formation energy -5547 kJ/mol